# Crystal structures (calculated, ±0.03 eV/atom)

### Ca4ZnFe3Si8O24
Space group P2 (No. 3), 40 atoms in the conventional cell
Cell: a = 5.229 Å, b = 8.957 Å, c = 9.796 Å, β = 104.92 °
Ca ×1 at 0.5000 0.2000 0.0000; neighbours 8 O at 2.32–2.71 Å
Ca ×1 at 0.5000 0.6986 0.5000; neighbours 8 O at 2.34–2.68 Å
Ca ×1 at 0.0000 0.8017 0.0000; neighbours 8 O at 2.32–2.69 Å
Ca ×1 at 0.0000 0.3016 0.5000; neighbours 8 O at 2.33–2.69 Å
Zn ×1 at 0.5000 0.5932 0.0000; neighbours 6 O at 2.06–2.14 Å
Fe ×1 at 0.5000 0.0919 0.5000; neighbours 6 O at 2.08–2.15 Å
Fe ×1 at 0.0000 0.4079 0.0000; neighbours 6 O at 2.08–2.15 Å
Fe ×1 at 0.0000 0.9080 0.5000; neighbours 6 O at 2.08–2.14 Å
Si ×2 at 0.4830 0.9060 0.7881; neighbours 4 O at 1.58–1.68 Å
Si ×2 at 0.4800 0.4079 0.2870; neighbours 4 O at 1.59–1.68 Å
Si ×2 at 0.0173 0.0921 0.2122; neighbours 4 O at 1.58–1.68 Å
Si ×2 at 0.0211 0.5932 0.7134; neighbours 4 O at 1.58–1.68 Å
O ×2 at 0.2435 0.9791 0.8510; neighbours 2 Si at 1.67–1.68 Å, 2 Ca at 2.62–2.69 Å
O ×2 at 0.2391 0.4798 0.3496; neighbours 2 Si at 1.67–1.68 Å, 2 Ca at 2.61–2.69 Å
O ×2 at 0.2564 0.0192 0.1490; neighbours 2 Si at 1.66–1.68 Å, 2 Ca at 2.59–2.71 Å
O ×2 at 0.2598 0.5212 0.6493; neighbours 2 Si at 1.67–1.68 Å, 2 Ca at 2.61–2.68 Å
O ×2 at 0.4021 0.9092 0.6192; neighbours 1 Si at 1.60 Å, 2 Fe at 2.13–2.15 Å, 1 Ca at 2.34 Å
O ×2 at 0.4001 0.4113 0.1182; neighbours 1 Si at 1.60 Å, 1 Fe at 2.11 Å, 1 Zn at 2.14 Å, 1 Ca at 2.35 Å
O ×2 at 0.0980 0.0902 0.3811; neighbours 1 Si at 1.60 Å, 2 Fe at 2.12–2.14 Å, 1 Ca at 2.35 Å
O ×2 at 0.1045 0.5905 0.8826; neighbours 1 Si at 1.60 Å, 1 Zn at 2.09 Å, 1 Fe at 2.15 Å, 1 Ca at 2.35 Å
O ×2 at 0.5757 0.7509 0.8624; neighbours 1 Si at 1.58 Å, 1 Zn at 2.06 Å, 1 Ca at 2.32 Å
O ×2 at 0.5726 0.2532 0.3621; neighbours 1 Si at 1.59 Å, 1 Fe at 2.08 Å, 1 Ca at 2.33 Å
O ×2 at 0.9259 0.2470 0.1374; neighbours 1 Si at 1.58 Å, 1 Fe at 2.08 Å, 1 Ca at 2.32 Å
O ×2 at 0.9274 0.7478 0.6384; neighbours 1 Si at 1.58 Å, 1 Fe at 2.08 Å, 1 Ca at 2.34 Å
Volume 443.3 Å³ per formula unit, formation energy -2.987 eV/atom

### Ca3Fe2Zr2SiO12
Space group I4_1/acd (No. 142), 160 atoms in the conventional cell, origin choice 2
Cell: a = 12.646 Å, c = 12.426 Å
Ca ×8 at 0.5000 0.2500 0.3750; neighbours 8 O at 2.47 Å
Ca ×16 at 0.6241 0.0000 0.7500; neighbours 8 O at 2.38–2.70 Å
Zr ×16 at 0.2500 0.2500 0.2500; neighbours 6 O at 2.06–2.14 Å
Fe ×16 at 0.2500 0.3759 0.5000; neighbours 4 O at 1.87 Å
Si ×8 at 0.0000 0.7500 0.1250; neighbours 4 O at 1.64 Å
O ×32 at 0.4562 0.1572 0.5445; neighbours 1 Si at 1.64 Å, 1 Zr at 2.14 Å, 2 Ca at 2.47–2.70 Å
O ×32 at 0.1519 0.4738 0.4471; neighbours 1 Fe at 1.87 Å, 1 Zr at 2.06 Å, 2 Ca at 2.38–2.50 Å
O ×32 at 0.4716 0.0586 0.8472; neighbours 1 Fe at 1.88 Å, 1 Zr at 2.07 Å, 2 Ca at 2.39–2.47 Å
Volume 248.4 Å³ per formula unit, formation energy -3.130 eV/atom

### SrCaSmFeO6
Space group F-43m (No. 216), 40 atoms in the conventional cell
Cell: a = 8.055 Å
Sr ×4 at 0.7500 0.7500 0.7500; neighbours 12 O at 2.85 Å
Ca ×4 at 0.7500 0.7500 0.2500; neighbours 12 O at 2.85 Å
Sm ×4 at 0.0000 0.0000 0.0000; neighbours 6 O at 2.19 Å
Fe ×4 at 0.0000 0.0000 0.5000; neighbours 6 O at 1.84 Å
O ×24 at 0.7282 0.0000 0.0000; neighbours 1 Fe at 1.84 Å, 1 Sm at 2.19 Å, 2 Sr at 2.85 Å, 2 Ca at 2.85 Å
Volume 130.7 Å³ per formula unit, formation energy -2.576 eV/atom

### Sr3CaFe4O12
Space group P4/mmm (No. 123), 20 atoms in the conventional cell
Cell: a = 5.380 Å, c = 7.604 Å
Sr ×1 at 0.5000 0.5000 0.0000; neighbours 12 O at 2.69 Å
Sr ×1 at 0.0000 0.0000 0.0000; neighbours 12 O at 2.69–2.72 Å
Sr ×1 at 0.0000 0.0000 0.5000; neighbours 12 O at 2.68 Å
Ca ×1 at 0.5000 0.5000 0.5000; neighbours 12 O at 2.66–2.69 Å
Fe ×4 at 0.0000 0.5000 0.7486; neighbours 6 O at 1.89–1.91 Å
O ×8 at 0.2517 0.7483 0.7469; neighbours 2 Fe at 1.90 Å, 1 Ca at 2.66 Å, 3 Sr at 2.68–2.72 Å
O ×2 at 0.0000 0.5000 0.0000; neighbours 2 Fe at 1.91 Å, 4 Sr at 2.69 Å
O ×2 at 0.0000 0.5000 0.5000; neighbours 2 Fe at 1.89 Å, 2 Ca at 2.69 Å, 2 Sr at 2.69 Å
Volume 220.1 Å³ per formula unit, formation energy -2.239 eV/atom

### SrCaFe4O12
Space group P4/mmm (No. 123), 18 atoms in the conventional cell
Cell: a = 5.263 Å, c = 7.436 Å
Sr ×1 at 0.0000 0.0000 0.5000; neighbours 12 O at 2.63–2.67 Å
Ca ×1 at 0.5000 0.5000 0.0000; neighbours 12 O at 2.59–2.63 Å
Fe ×4 at 0.0000 0.5000 0.7509; neighbours 6 O at 1.85 Å
O ×8 at 0.2525 0.2525 0.2451; neighbours 2 Fe at 1.86 Å, 1 Ca at 2.59 Å, 1 Sr at 2.67 Å
O ×2 at 0.0000 0.5000 0.5000; neighbours 2 Fe at 1.87 Å, 2 Sr at 2.63 Å
O ×2 at 0.0000 0.5000 0.0000; neighbours 2 Fe at 1.85 Å, 2 Ca at 2.63 Å
Volume 206.0 Å³ per formula unit, formation energy -1.395 eV/atom

### Sr3CaFe4O10
Space group P1 (No. 1), 144 atoms in the conventional cell
Cell: a = 10.940 Å, b = 11.278 Å, c = 17.158 Å, α = 109.11 °, β = 108.44 °, γ = 90.03 °
Sr: neighbours 9 O at 2.41–3.35 Å
Ca: neighbours 8 O at 2.32–3.14 Å
Fe: neighbours 4 to 6 O at 1.83–2.24 Å
O: neighbours 2 Fe at 1.83–2.24 Å, 0 to 4 Sr at 2.41–3.35 Å, 0 to 4 Ca at 2.32–3.14 Å
Volume 235.6 Å³ per formula unit, formation energy -2.442 eV/atom